Relaxed crystal structure (calculated, from a machine-learned potential, ±3 kJ/mol per atom)

### Li2Mn2SnO6
Space group Cmce (No. 64), 44 atoms in the conventional cell
Cell: a = 8.816 Å, b = 5.448 Å, c = 10.085 Å
Li ×8 at 0.2500 0.3567 0.7500; neighbours 4 O at 1.97–2.13 Å
Mn ×8 at 0.3371 0.5000 0.0000; neighbours 6 O at 1.92–2.32 Å
Sn ×4 at 0.5000 0.0000 0.0000; neighbours 6 O at 2.06 Å
O ×8 at 0.5000 0.1610 0.5925; neighbours 2 Mn at 1.92 Å, 1 Sn at 2.07 Å
O ×16 at 0.1794 0.3707 0.1116; neighbours 2 Mn at 1.92–2.32 Å, 2 Li at 1.97–2.13 Å, 1 Sn at 2.06 Å
Volume 121.1 Å³ per formula unit, formation energy -2190 kJ/mol

* * *

Relaxed crystal structure (±5 kJ/mol per atom)

### Ti2MnSn
Space group F-43m (No. 216), 16 atoms in the conventional cell
Cell: a = 6.390 Å
Ti ×4 at 0.5000 0.5000 0.5000
Ti ×4 at 0.2500 0.2500 0.7500
Mn ×4 at 0.0000 0.0000 0.0000
Sn ×4 at 0.2500 0.7500 0.7500
Volume 65.2 Å³ per formula unit, formation energy -83 kJ/mol
Same arrangement of atoms: Tc2ReAl, Li2AuSn, Li2CdTl, LiCu2In